Reactions of solids, 0 K (computed, from a machine-learned potential)

3 KCl + LuI3 = 3 KI + LuCl3   -17 ± 1.7 kcal/mol
BeF2 + CdCl2 = BeCl2 + CdF2   53 ± 1 kcal/mol
Rb2Te + 2 CsBr = 2 RbBr + Cs2Te   2 ± 5 kcal/mol
3 BaSe + 2 LuBr3 = 3 BaBr2 + Lu2Se3   -82 ± 10 kcal/mol
3 BeTe + 2 GaCl3 = 3 BeCl2 + Ga2Te3   -79 ± 10 kcal/mol
SrO + BaTe = SrTe + BaO   13 ± 3 kcal/mol

---

2 AgCl + BaSe -> Ag2Se + BaCl2   -45 ± 4 kcal/mol
3 CaTe + 2 AlI3 -> 3 CaI2 + Al2Te3   -44 ± 10 kcal/mol
BeO + ZnCl2 -> BeCl2 + ZnO   42 ± 1.9 kcal/mol
2 Cs2Te + HfCl4 -> 4 CsCl + HfTe2   -84 ± 8 kcal/mol
La2S3 + Lu2Te3 -> La2Te3 + Lu2S3   -11 ± 7 kcal/mol
3 SrS + Y2Te3 -> 3 SrTe + Y2S3   -23 ± 8 kcal/mol
La2Te3 + 2 NdBr3 -> 2 LaBr3 + Nd2Te3   -9 ± 9 kcal/mol
3 CdBr2 + Lu2Se3 -> 3 CdSe + 2 LuBr3   -8 ± 10 kcal/mol
GaBr3 + YI3 -> GaI3 + YBr3   -13 ± 1.3 kcal/mol
3 Rb2S + 2 GdCl3 -> 6 RbCl + Gd2S3   -164 ± 9 kcal/mol